Solid-state reactions, energies at 0 K (computed)

3 SrTe + 2 GaI3 -> 3 SrI2 + Ga2Te3
Formation energies (kcal/mol): SrTe -93.2; GaI3 -53.7; SrI2 -135.7; Ga2Te3 -47.1.
ΔE = 3×(-135.7) + 1×(-47.1) − 3×(-93.2) − 2×(-53.7) ≈ -67 ± 10 kcal/mol

3 BaO + 2 AlI3 -> 3 BaI2 + Al2O3
Formation energies (kcal/mol): BaO -132.1; AlI3 -72.4; BaI2 -145.8; Al2O3 -402.7.
ΔE = 3×(-145.8) + 1×(-402.7) − 3×(-132.1) − 2×(-72.4) ≈ -299 ± 5 kcal/mol

3 Ag2O + 2 NdBr3 -> 6 AgBr + Nd2O3
Formation energies (kcal/mol): Ag2O -8.3; NdBr3 -201.2; AgBr -22.4; Nd2O3 -431.8.
ΔE = 6×(-22.4) + 1×(-431.8) − 3×(-8.3) − 2×(-201.2) ≈ -139 ± 7 kcal/mol

2 ZnCl2 + ZrI4 -> 2 ZnI2 + ZrCl4
Formation energies (kcal/mol): ZnCl2 -100.4; ZrI4 -119.1; ZnI2 -51.9; ZrCl4 -236.2.
ΔE = 2×(-51.9) + 1×(-236.2) − 2×(-100.4) − 1×(-119.1) ≈ -20 ± 1.8 kcal/mol

2 SrTe + ZrI4 = 2 SrI2 + ZrTe2
Formation energies (kcal/mol): SrTe -93.2; ZrI4 -119.1; SrI2 -135.7; ZrTe2 -71.0.
ΔE = 2×(-135.7) + 1×(-71.0) − 2×(-93.2) − 1×(-119.1) ≈ -37 ± 6 kcal/mol

3 BeTe + 2 LaN = Be3N2 + La2Te3
Formation energies (kcal/mol): BeTe -26; LaN -65; Be3N2 -144; La2Te3 -211.
ΔE = 1×(-144) + 1×(-211) − 3×(-26) − 2×(-65) = -147 ± 8 kcal/mol

Li2Te + Na2Se = Li2Se + Na2Te
Formation energies (kcal/mol): Li2Te -83; Na2Se -88; Li2Se -101; Na2Te -77.
ΔE = 1×(-101) + 1×(-77) − 1×(-83) − 1×(-88) = -7 ± 4 kcal/mol

Lowest-energy products of mixtures of solids, 0 K

SrTe + Cs2Te: no products of lower energy found
BeF2 + AsF5: no products of lower energy found
CaBr2 + SrBr2: no products of lower energy found
K2S + Cd: no products of lower energy found
4 US3 + 9 La2S3 = La10S19 + 4 La2US5   -279 ± 90 kJ/mol
EuCl3 + NdCl3: no products of lower energy found
CoF2 + Ag: no products of lower energy found
OsS2 + Al2S3: no products of lower energy found
HfS2 + GeS2: no products of lower energy found
NbBr5 + PBr5: no products of lower energy found

Solid-state reactions, energies at 0 K

SrTe + CdO → SrO + CdTe
Formation energies (kJ/mol): SrTe -390; CdO -257; SrO -593; CdTe -103.
ΔE = 1×(-593) + 1×(-103) − 1×(-390) − 1×(-257) = -49 ± 12 kJ/mol

Li2Te + SrCl2 → 2 LiCl + SrTe
Formation energies (kJ/mol): Li2Te -348; SrCl2 -837; LiCl -410; SrTe -390.
ΔE = 2×(-410) + 1×(-390) − 1×(-348) − 1×(-837) = -25 ± 17 kJ/mol

Cs2O + MgSe → Cs2Se + MgO
Formation energies (kJ/mol): Cs2O -339; MgSe -294; Cs2Se -374; MgO -604.
ΔE = 1×(-374) + 1×(-604) − 1×(-339) − 1×(-294) = -345 ± 14 kJ/mol

Nd2Se3 + 2 LuBr3 → 2 NdBr3 + Lu2Se3
Formation energies (kJ/mol): Nd2Se3 -1063.9; LuBr3 -768.2; NdBr3 -841.7; Lu2Se3 -1022.5.
ΔE = 2×(-841.7) + 1×(-1022.5) − 1×(-1063.9) − 2×(-768.2) ≈ -106 ± 40 kJ/mol

6 NaCl + Y2O3 → 3 Na2O + 2 YCl3
Formation energies (kJ/mol): NaCl -412.8; Y2O3 -1923.9; Na2O -414.0; YCl3 -1017.9.
ΔE = 3×(-414.0) + 2×(-1017.9) − 6×(-412.8) − 1×(-1923.9) ≈ 1123 ± 30 kJ/mol

GaI3 + LuCl3 → GaCl3 + LuI3
Formation energies (kJ/mol): GaI3 -225; LuCl3 -953; GaCl3 -522; LuI3 -558.
ΔE = 1×(-522) + 1×(-558) − 1×(-225) − 1×(-953) = 98 ± 6 kJ/mol

Crystal structures (±0.05 eV per atom)

### TiTeO3
Space group Pm-3m (No. 221), 5 atoms in the conventional cell
Cell: a = 3.918 Å
Ti ×1; neighbours 6 O at 1.96 Å, 8 Te at 3.39 Å
Te ×1; neighbours 8 Ti at 3.39 Å
O ×3; neighbours 2 Ti at 1.96 Å
Volume 60.1 Å³ per formula unit, formation energy −8.43 eV per formula unit
Same arrangement of atoms: VTeO3, CsIO3

---

### Lu6W4Al43
Space group P6_3/mcm (No. 193), 106 atoms in the conventional cell
Cell: a = 10.912 Å, c = 17.493 Å
Lu ×12; neighbours 15 Al at 3.03–3.38 Å, 1 Lu at 3.43 Å, 1 W at 3.44 Å
Al ×24; neighbours 8 Al at 2.68–3.02 Å, 1 W at 2.72 Å, 2 Lu at 3.03–3.27 Å
Al ×12; neighbours 2 W at 2.65–2.67 Å, 7 Al at 2.71–2.92 Å, 1 Lu at 3.35 Å
Al ×12; neighbours 9 Al at 2.70–2.99 Å, 1 W at 2.84 Å, 2 Lu at 3.19–3.24 Å
Al ×12; neighbours 1 W at 2.66 Å, 7 Al at 2.72–2.82 Å, 2 Lu at 3.04 Å
Al ×12; neighbours 8 Al at 2.70–3.02 Å, 4 Lu at 3.06–3.38 Å
Al ×8; neighbours 9 Al at 2.68–2.81 Å, 3 Lu at 3.21 Å
Al ×6; neighbours 2 W at 2.57 Å, 10 Al at 2.81–2.92 Å
W ×6; neighbours 10 Al at 2.57–2.72 Å, 2 Lu at 3.44 Å
W ×2; neighbours 12 Al at 2.65–2.84 Å
Volume 902.0 Å³ per formula unit, formation energy −14.18 eV per formula unit
Same arrangement of atoms: Er6V4Al43, Sm6Cr4Al43, Tm6Mn4Al43, Er6Cr4Al43

---

### Li2Sn5
Space group P4/mbm (No. 127), 14 atoms in the conventional cell
Cell: a = 10.176 Å, c = 3.076 Å
Li ×4; neighbours 10 Sn at 2.95–3.17 Å, 2 Li at 3.08 Å
Sn ×8; neighbours 4 Li at 3.04–3.17 Å, 6 Sn at 3.08–3.25 Å
Sn ×2; neighbours 4 Li at 2.95 Å, 6 Sn at 3.08 Å
Volume 159.3 Å³ per formula unit, formation energy −1.35 eV per formula unit
Same arrangement of atoms: Mn2Ga5, V2Ga5, Pd2Hg5, Hf2In5

---

### Sr4MgCu2Fe2S2O6
Space group I4/mmm (No. 139), 34 atoms in the conventional cell
Cell: a = 3.984 Å, c = 31.612 Å
Sr ×4; neighbours 4 O at 2.58 Å, 4 S at 3.16 Å
Sr ×4; neighbours 8 O at 2.58–2.69 Å
Mg ×2; neighbours 4 O at 1.99 Å
Fe ×4; neighbours 4 O at 1.99 Å
Cu ×4; neighbours 4 S at 2.42 Å
S ×4; neighbours 4 Cu at 2.42 Å, 4 Sr at 3.16 Å
O ×4; neighbours 2 Mg at 1.99 Å, 4 Sr at 2.58 Å
O ×8; neighbours 2 Fe at 1.99 Å, 4 Sr at 2.58–2.69 Å
Volume 250.9 Å³ per formula unit, formation energy −35.96 eV per formula unit

---

### Li4CoO2F2
Space group C2/m (No. 12), 18 atoms in the conventional cell
Cell: a = 9.638 Å, b = 3.593 Å, c = 6.415 Å, β = 127.37 °
Li ×4; neighbours 3 F at 1.93–1.98 Å, 2 O at 1.96–2.24 Å
Li ×4; neighbours 1 F at 1.85 Å, 3 O at 1.90–2.06 Å
Co ×2; neighbours 2 O at 1.82 Å, 2 F at 2.17 Å
O ×4; neighbours 1 Co at 1.82 Å, 5 Li at 1.90–2.24 Å
F ×4; neighbours 4 Li at 1.85–1.98 Å, 1 Co at 2.17 Å
Volume 88.3 Å³ per formula unit, formation energy −20.59 eV per formula unit

---

### K3VF6
Space group Fm-3m (No. 225), 40 atoms in the conventional cell
Cell: a = 8.736 Å
K ×8; neighbours 12 F at 3.10 Å
K ×4; neighbours 6 F at 2.44 Å
V ×4; neighbours 6 F at 1.92 Å
F ×24; neighbours 1 V at 1.92 Å, 5 K at 2.44–3.10 Å
Volume 166.7 Å³ per formula unit, formation energy −31.25 eV per formula unit
Same arrangement of atoms: K3AuF6, K3ScCl6, K3TaBr6, Rb3InI6

---

### Eu3Ag2
Space group P4/mbm (No. 127), 10 atoms in the conventional cell
Cell: a = 8.415 Å, c = 4.447 Å
Eu ×4; neighbours 6 Ag at 3.32–3.35 Å, 11 Eu at 3.85–4.45 Å
Eu ×2; neighbours 4 Ag at 3.34 Å, 10 Eu at 3.85–4.45 Å
Ag ×4; neighbours 1 Ag at 2.93 Å, 8 Eu at 3.32–3.35 Å
Volume 157.4 Å³ per formula unit, formation energy −1.17 eV per formula unit
Same arrangement of atoms: Be2Ta3, Er3Pd2, Dy3Pd2, Hf3Ge2

---

### MgHo2Pd2
Space group P4/mbm (No. 127), 10 atoms in the conventional cell
Cell: a = 7.612 Å, c = 3.709 Å
Ho ×4; neighbours 6 Pd at 2.84–2.95 Å, 4 Mg at 3.39 Å, 7 Ho at 3.58–4.01 Å
Mg ×2; neighbours 4 Pd at 2.97 Å, 8 Ho at 3.39 Å
Pd ×4; neighbours 6 Ho at 2.84–2.95 Å, 1 Pd at 2.87 Å, 2 Mg at 2.97 Å
Volume 107.5 Å³ per formula unit, formation energy −3.94 eV per formula unit
Same arrangement of atoms: Yb2Pd2Cd, Nd2Pd2Pb, Er2Pd2Cd, MgTb2Pd2

Lowest-energy products of mixtures of solids, 0 K

2 TiTe2 + Pb -> PbTe + Ti2Te3   -4 ± 6 kcal/mol
PuTe2 + IrTe2: no products of lower energy found
TmI3 + Sn: no products of lower energy found
2 PdF2 + Ti -> 2 Pd + TiF4   -227 ± 3 kcal/mol
Yb2Se3 + Li2Se: no products of lower energy found
FeI2 + Eu -> Fe + EuI2   -106 ± 1.8 kcal/mol

19 TiTe2 + 38 Zn = 3 Ti5Te4 + 26 ZnTe + 4 TiZn3
Formation energies (kcal/mol): TiTe2 -55.42; Zn 0.00; Ti5Te4 -166.84; ZnTe -28.00; TiZn3 -17.68.
ΔE = 3×(-166.84) + 26×(-28.00) + 4×(-17.68) − 19×(-55.42) − 38×(0.00) ≈ -246 ± 40 kcal/mol

AsF3 + Al = As + AlF3
Formation energies (kcal/mol): AsF3 -208; Al 0; As 0; AlF3 -362.
ΔE = 1×(0) + 1×(-362) − 1×(-208) − 1×(0) = -154 ± 2 kcal/mol

RuF4 + 4 Na = Ru + 4 NaF
Formation energies (kcal/mol): RuF4 -189.8; Na 0.0; Ru 0.0; NaF -137.7.
ΔE = 1×(0.0) + 4×(-137.7) − 1×(-189.8) − 4×(0.0) ≈ -361 ± 4 kcal/mol

PBr5 + AgBr: no products of lower energy found

As2S3 + 3 Ba = 2 As + 3 BaS
Formation energies (kcal/mol): As2S3 -21; Ba 0; As 0; BaS -113.
ΔE = 2×(0) + 3×(-113) − 1×(-21) − 3×(0) = -318 ± 6 kcal/mol

Tl2S + K2S: no products of lower energy found

10 TiTe2 + 5 Ce2Te3 -> Ce10Te19 + 2 Ti5Te8   -0.32 ± 1.2 eV
Sb2Se3 + As2Se3: no products of lower energy found

TiTe2 + Tm2Te3: no products of lower energy found
RbI + Tl: no products of lower energy found
PbBr2 + GeBr4: no products of lower energy found
2 SnCl2 + 3 Pt → SnCl4 + Pt3Sn   -34 ± 17 kJ/mol
HfF4 + BF3: no products of lower energy found
Cr2Se3 + TiSe2: no products of lower energy found
P2Se5 + Rb2Se → 2 RbPSe3   -221 ± 30 kJ/mol
2 SbBr3 + 3 CsBr → Cs3Sb2Br9   -93 ± 10 kJ/mol
3 CCl4 + 4 Dy → 3 C + 4 DyCl3   -3626 ± 40 kJ/mol
PmCl3 + UCl6: no products of lower energy found

TiTe2 + 8 PtTe = 5 PtTe2 + TiPt3   -1.99 ± 0.6 eV
Ge3N4 + 4 Er = 3 Ge + 4 ErN   -14.46 ± 0.9 eV
Y2Se3 + Pd: no products of lower energy found
Rh2Se3 + Lu2Se3: no products of lower energy found
Tl2S + PdS: no products of lower energy found
Gd2S3 + Ir2S3: no products of lower energy found
US3 + ZnS: no products of lower energy found
IrO2 + HfO2: no products of lower energy found